# Relaxed crystal structure (computed, from a machine-learned potential, ±0.7 kcal/mol per atom)

### Ba2Cu4HoO8
Space group Cmmm (No. 65), 30 atoms in the conventional cell
Cell: a = 3.854 Å, b = 27.040 Å, c = 3.826 Å
Ba ×4 at 0.5000 0.3651 0.5000; neighbours 10 O at 2.73–2.96 Å
Ho ×2 at 0.5000 0.5000 0.5000; neighbours 8 O at 2.37 Å
Cu ×4 at 0.0000 0.4389 0.0000; neighbours 5 O at 1.93–2.28 Å
Cu ×4 at 0.0000 0.2871 0.0000; neighbours 4 O at 1.83–1.93 Å
O ×4 at 0.5000 0.2822 0.0000; neighbours 3 Cu at 1.87–1.93 Å, 2 Ba at 2.95 Å
O ×4 at 0.5000 0.4480 0.0000; neighbours 2 Cu at 1.94 Å, 2 Ho at 2.37 Å, 2 Ba at 2.95 Å
O ×4 at 0.0000 0.4480 0.5000; neighbours 2 Cu at 1.93 Å, 2 Ho at 2.38 Å, 2 Ba at 2.96 Å
O ×4 at 0.0000 0.3548 0.0000; neighbours 2 Cu at 1.83–2.28 Å, 4 Ba at 2.73 Å
Volume 199.3 Å³ per formula unit, formation energy -673 kcal/mol